## Crystal structures (computed, machine-learned potential, ±0.05 eV per atom)

LaH2NS2O9
Space group P2_1 (No. 4), 60 atoms in the conventional cell
Cell: a = 8.149 Å, b = 9.968 Å, c = 9.629 Å, β = 94.40 °
La ×2 at 0.7348 0.6561 0.0029; neighbours 9 O at 2.40–2.83 Å
La ×2 at 0.8003 0.3217 0.5309; neighbours 9 O at 2.42–3.31 Å
H ×2 at 0.9633 0.9012 0.9773; neighbours 1 O at 0.97 Å
H ×2 at 0.4506 0.1705 0.4674; neighbours 1 O at 0.97 Å
H ×2 at 0.9474 0.8816 0.1374; neighbours 1 O at 0.98 Å
H ×2 at 0.5536 0.1134 0.3558; neighbours 1 O at 0.98 Å
S ×2 at 0.5679 0.4045 0.8394; neighbours 4 O at 1.47–1.49 Å
S ×2 at 0.9324 0.5867 0.6748; neighbours 4 O at 1.46–1.49 Å
S ×2 at 0.9583 0.5681 0.2672; neighbours 4 O at 1.46–1.49 Å
S ×2 at 0.4642 0.4441 0.2373; neighbours 3 O at 1.41 Å
N ×2 at 0.7387 0.8726 0.4693
N ×2 at 0.7273 0.2071 0.1081; neighbours 1 O at 1.15 Å
O ×2 at 0.9381 0.4520 0.3572; neighbours 1 S at 1.46 Å, 1 La at 2.46 Å
O ×2 at 0.4842 0.5407 0.1324; neighbours 1 S at 1.41 Å, 1 La at 2.73 Å
O ×2 at 0.1111 0.6399 0.3119; neighbours 1 S at 1.47 Å, 1 La at 2.44 Å
O ×2 at 0.3457 0.3411 0.2141; neighbours 1 S at 1.42 Å, 1 La at 2.83 Å
O ×2 at 0.9664 0.5233 0.1208; neighbours 1 S at 1.49 Å, 1 La at 2.50 Å
O ×2 at 0.5491 0.4597 0.3701; neighbours 1 S at 1.41 Å, 1 La at 2.83 Å
O ×2 at 0.5960 0.3413 0.7056; neighbours 1 S at 1.47 Å, 1 La at 2.46 Å
O ×2 at 0.9069 0.6493 0.8090; neighbours 1 S at 1.46 Å, 1 La at 2.42 Å
O ×2 at 0.8140 0.6576 0.2631; neighbours 1 S at 1.47 Å, 1 La at 2.54 Å
O ×2 at 0.7016 0.2836 0.1931; neighbours 1 N at 1.15 Å, 1 La at 3.31 Å
O ×2 at 0.4481 0.3255 0.9110; neighbours 1 S at 1.47 Å, 1 La at 2.44 Å
O ×2 at 0.0549 0.6633 0.6051; neighbours 1 S at 1.46 Å, 1 La at 2.42 Å
O ×2 at 0.5096 0.5450 0.8184; neighbours 1 S at 1.49 Å, 1 La at 2.69 Å
O ×2 at 0.9920 0.4462 0.6966; neighbours 1 S at 1.49 Å, 1 La at 2.48 Å
O ×2 at 0.7220 0.4151 0.9297; neighbours 1 S at 1.48 Å, 1 La at 2.50 Å
O ×2 at 0.7770 0.5748 0.5868; neighbours 1 S at 1.47 Å, 1 La at 2.59 Å
O ×2 at 0.9168 0.8433 0.0459; neighbours 2 H at 0.97 Å, 1 La at 2.40 Å
O ×2 at 0.5618 0.1707 0.4383; neighbours 2 H at 0.97 Å, 1 La at 2.56 Å
Volume 195.0 Å³ per formula unit, formation energy -22.97 eV per formula unit

Mn27Nb13O60
Space group P1 (No. 1), 100 atoms in the conventional cell
Cell: a = 5.273 Å, b = 5.594 Å, c = 43.514 Å, α = 87.14 °, β = 86.67 °, γ = 62.35 °
Mn: neighbours 5 to 6 O at 1.88–2.67 Å
Nb: neighbours 6 O at 1.82–2.33 Å
O: neighbours 0 to 2 Nb at 1.82–2.33 Å, 2 to 4 Mn at 1.88–2.67 Å
Volume 1134.5 Å³ per formula unit, formation energy -236.54 eV per formula unit

LuAlB14
Space group Imma (No. 74), 64 atoms in the conventional cell
Cell: a = 5.879 Å, b = 10.403 Å, c = 8.168 Å
Lu ×4 at 0.5000 0.7500 0.3468; neighbours 20 B at 2.51–3.21 Å, 2 Lu at 3.34 Å, 2 Al at 3.61 Å
Al ×4 at 0.2500 0.7500 0.7500; neighbours 12 B at 2.10–2.42 Å, 2 Al at 2.94 Å, 2 Lu at 3.61 Å
B ×8 at 0.0000 0.6674 0.4657; neighbours 6 B at 1.72–1.85 Å, 3 Lu at 2.69–3.21 Å
B ×8 at 0.5000 0.6450 0.6238; neighbours 3 B at 1.74–1.80 Å, 2 Al at 2.10 Å, 1 Lu at 2.51 Å
B ×8 at 0.0000 0.0904 0.3329; neighbours 6 B at 1.76–1.85 Å, 2 Al at 2.32 Å
B ×16 at 0.3371 0.0621 0.8375; neighbours 6 B at 1.76–1.92 Å, 2 Lu at 2.65–2.78 Å
B ×16 at 0.7516 0.0798 0.4523; neighbours 6 B at 1.74–1.85 Å, 1 Al at 2.42 Å, 1 Lu at 2.83 Å
Volume 124.9 Å³ per formula unit, formation energy -2.58 eV per formula unit

MgMoW2Se2S4
Space group Cm (No. 8), 20 atoms in the conventional cell
Cell: a = 5.527 Å, b = 3.191 Å, c = 32.527 Å, β = 92.36 °
Mg ×2 at 0.7767 0.0000 0.2336; neighbours 1 S at 2.74 Å, 1 Se at 2.85 Å
Mo ×2 at 0.1435 0.0000 0.3736; neighbours 6 Se at 2.51 Å
W ×2 at 0.4122 0.0000 0.1010; neighbours 6 S at 2.41 Å
W ×2 at 0.8582 0.0000 0.5688; neighbours 6 S at 2.41 Å
Se ×2 at 0.8228 0.0000 0.4258; neighbours 3 Mo at 2.51 Å
Se ×2 at 0.7975 0.0000 0.3212; neighbours 3 Mo at 2.51 Å, 1 Mg at 2.85 Å
S ×2 at 0.7340 0.0000 0.0532; neighbours 3 W at 2.41 Å
S ×2 at 0.1800 0.0000 0.5209; neighbours 3 W at 2.41 Å
S ×2 at 0.7572 0.0000 0.1491; neighbours 3 W at 2.42 Å, 1 Mg at 2.74 Å
S ×2 at 0.2031 0.0000 0.6167; neighbours 3 W at 2.41 Å
Volume 286.6 Å³ per formula unit, formation energy -7.20 eV per formula unit

Ca3BiSb
Space group P1 (No. 1), 5 atoms in the conventional cell
Cell: a = 5.489 Å, b = 6.047 Å, c = 6.089 Å, α = 84.43 °, β = 89.84 °, γ = 89.98 °
Ca ×1 at 0.5014 0.9992 0.5074; neighbours 2 Sb at 3.01–3.05 Å, 5 Ca at 3.48–4.39 Å, 2 Bi at 3.52 Å
Ca ×1 at 0.9999 0.4360 0.6554; neighbours 2 Sb at 2.96 Å, 2 Bi at 3.24–3.34 Å, 5 Ca at 3.71–4.39 Å
Ca ×1 at 0.4989 0.6426 0.9912; neighbours 2 Sb at 3.00–3.34 Å, 2 Bi at 3.28 Å, 4 Ca at 3.48–3.98 Å
Bi ×1 at 0.9992 0.9239 0.8697; neighbours 6 Ca at 3.24–3.53 Å
Sb ×1 at 0.5005 0.4982 0.4762; neighbours 6 Ca at 2.96–3.34 Å
Volume 201.2 Å³ per formula unit, formation energy -3.90 eV per formula unit

NaZn2Zr2PS5O24
Space group P1 (No. 1), 105 atoms in the conventional cell
Cell: a = 8.895 Å, b = 9.368 Å, c = 21.258 Å, α = 85.84 °, β = 89.18 °, γ = 62.80 °
Na: neighbours 6 to 7 O at 2.28–3.03 Å
Zr: neighbours 6 to 7 O at 1.82–2.48 Å
Zn: neighbours 4 to 5 O at 1.86–2.19 Å
P: neighbours 3 to 4 O at 1.50–1.58 Å, 0 to 1 S at 2.21 Å
S: neighbours 2 to 4 O at 1.43–1.69 Å, 0 to 1 P at 2.21 Å
O: neighbours 0 to 1 P at 1.50–1.58 Å, 0 to 1 Zr at 1.82–2.48 Å, 0 to 2 Na at 2.28–3.03 Å, 0 to 2 O at 1.20–1.48 Å, 0 to 1 Zn at 1.86–2.19 Å, 0 to 1 S at 1.43–1.69 Å
Volume 523.7 Å³ per formula unit, formation energy -56.39 eV per formula unit

TaBC
Space group P6_3mc (No. 186), 6 atoms in the conventional cell
Cell: a = 2.846 Å, c = 7.867 Å
Ta ×2 at 0.6667 0.3333 0.9924; neighbours 4 C at 2.22–2.38 Å, 6 B at 2.51–2.62 Å, 6 Ta at 2.85 Å
B ×2 at 0.0000 0.0000 0.2333; neighbours 3 C at 1.67 Å, 6 Ta at 2.51–2.62 Å
C ×2 at 0.3333 0.6667 0.7743; neighbours 3 B at 1.67 Å, 4 Ta at 2.22–2.38 Å
Volume 27.6 Å³ per formula unit, formation energy -0.91 eV per formula unit
Same arrangement of atoms: MoBC

ZnS
Space group P6_3mc (No. 186), 8 atoms in the conventional cell
Cell: a = 3.815 Å, c = 12.477 Å
Zn ×2 at 0.6667 0.3333 0.7501; neighbours 4 S at 2.34 Å
Zn ×2 at 0.0000 0.0000 0.5000; neighbours 4 S at 2.34 Å
S ×2 at 0.6667 0.3333 0.9376; neighbours 4 Zn at 2.34 Å
S ×2 at 0.0000 0.0000 0.6873; neighbours 4 Zn at 2.34 Å
Volume 39.3 Å³ per formula unit, formation energy -2.09 eV per formula unit
Same arrangement of atoms: MgO, FeO, GaN, SiC

* * *

## LaH3O3 polymorphs (±1.1 kcal/mol)

1) P6_3/m, 70.4 Å³ per formula unit, energy above the lowest 0.0 kcal/mol; a = 6.514 Å, c = 3.829 Å
   La: 9 O at 2.54–2.58 Å
   H: 1 O at 0.96 Å
   O: 1 H at 0.96 Å, 3 La at 2.54–2.58 Å

2) P2_1/c, 90.0 Å³ per formula unit, energy above the lowest 19.8 kcal/mol; a = 5.097 Å, b = 11.460 Å, c = 6.237 Å, β = 98.9 °
   La: 6 O at 2.39–2.47 Å
   H: 1 O at 0.97 Å
   O: 1 H at 0.97 Å, 2 La at 2.39–2.47 Å

3) P2_1/c, 105.2 Å³ per formula unit, energy above the lowest 21.1 kcal/mol; a = 10.509 Å, b = 6.752 Å, c = 14.980 Å, β = 127.7 °
   La: 6 O at 2.35–2.47 Å
   H: 1 O at 0.96 Å
   O: 1 H at 0.96 Å, 2 La at 2.35–2.47 Å

* * *

## Crystal structure (±0.05 eV/atom)

### LaFe5H12
Space group Cmmm (No. 65), 36 atoms in the conventional cell
Cell: a = 5.862 Å, b = 9.890 Å, c = 4.229 Å
La ×2 at 0.0000 0.0000 0.0000
Fe ×4 at 0.2500 0.7500 0.5000
Fe ×4 at 0.5000 0.8493 0.0000
Fe ×2 at 0.5000 0.0000 0.5000
H ×16 at 0.6958 0.8902 0.7314
H ×8 at 0.5000 0.2819 0.2719
Volume 122.6 Å³ per formula unit, formation energy -0.023 eV/atom

* * *

## Crystal structures (±5 kJ/mol per atom)

### KLa3
Space group I4/mmm (No. 139), 8 atoms in the conventional cell
Cell: a = 5.444 Å, c = 11.054 Å
K ×2 at 0.5000 0.5000 0.5000; neighbours 12 La at 3.85–3.88 Å
La ×4 at 0.5000 0.0000 0.7500; neighbours 8 La at 3.85–3.88 Å, 4 K at 3.88 Å
La ×2 at 0.5000 0.5000 0.0000; neighbours 4 K at 3.85 Å, 8 La at 3.88 Å
Volume 163.8 Å³ per formula unit, formation energy 165 kJ/mol

---

### K5La2
Space group R-3m (No. 166), 21 atoms in the conventional cell
Cell: a = 6.989 Å, c = 27.809 Å
K ×6 at 0.6667 0.3333 0.6850; neighbours 8 K at 4.00–5.02 Å, 6 La at 4.15–4.49 Å
K ×3 at 0.6667 0.3333 0.8333; neighbours 8 K at 4.12–4.20 Å
K ×6 at 0.0000 0.0000 0.7921; neighbours 10 K at 4.00–5.02 Å, 4 La at 4.32–4.52 Å
La ×6 at 0.3333 0.6667 0.6142; neighbours 1 La at 2.92 Å, 10 K at 4.15–4.52 Å
Volume 392.2 Å³ per formula unit, formation energy 302 kJ/mol

---

### KLa3
Space group Pm-3m (No. 221), 4 atoms in the conventional cell
Cell: a = 5.473 Å
K ×1 at 0.0000 0.0000 0.0000; neighbours 12 La at 3.87 Å
La ×3 at 0.0000 0.5000 0.5000; neighbours 8 La at 3.87 Å, 4 K at 3.87 Å
Volume 163.9 Å³ per formula unit, formation energy 167 kJ/mol

---

### K2LiLa4O7
Space group P1 (No. 1), 14 atoms in the conventional cell
Cell: a = 6.125 Å, b = 6.428 Å, c = 7.569 Å, α = 82.89 °, β = 87.43 °, γ = 62.69 °
K ×1 at 0.4285 0.2966 0.0064; neighbours 5 O at 2.66–3.14 Å
K ×1 at 0.5135 0.7808 0.0030; neighbours 5 O at 2.77–3.14 Å
Li ×1 at 0.8226 0.3642 0.7970; neighbours 3 O at 1.88–2.16 Å
La ×1 at 0.0165 0.8926 0.7302; neighbours 5 O at 2.30–2.48 Å
La ×1 at 0.9671 0.1111 0.2690; neighbours 5 O at 2.28–2.59 Å
La ×1 at 0.3367 0.3374 0.5090; neighbours 6 O at 2.34–2.60 Å
La ×1 at 0.6464 0.6996 0.4784; neighbours 6 O at 2.37–2.62 Å
O ×1 at 0.9776 0.2644 0.5681; neighbours 1 Li at 1.97 Å, 4 La at 2.46–2.62 Å
O ×1 at 0.0101 0.7570 0.4425; neighbours 4 La at 2.39–2.52 Å
O ×1 at 0.9421 0.1007 0.9706; neighbours 1 Li at 1.88 Å, 2 La at 2.28 Å, 2 K at 2.82–3.14 Å
O ×1 at 0.4436 0.5750 0.7145; neighbours 1 Li at 2.16 Å, 3 La at 2.40–2.60 Å, 2 K at 2.69–2.83 Å
O ×1 at 0.5839 0.4447 0.2920; neighbours 3 La at 2.36–2.45 Å, 2 K at 2.77–2.83 Å
O ×1 at 0.3779 0.0497 0.3002; neighbours 3 La at 2.37–2.50 Å, 2 K at 2.66–2.87 Å
O ×1 at 0.6002 0.9929 0.6857; neighbours 3 La at 2.34–2.51 Å, 2 K at 2.77–3.14 Å
Volume 262.7 Å³ per formula unit, formation energy -3845 kJ/mol

* * *

## Crystal structure (±0.03 eV/atom)

K5La4Si4O16F
Space group I-4 (No. 82), 60 atoms in the conventional cell
Cell: a = 12.453 Å, c = 5.511 Å
K ×8 at 0.1028 0.9076 0.7492
K ×2 at 0.5000 0.0000 0.2500
La ×8 at 0.1181 0.6852 0.2348
Si ×8 at 0.7456 0.1031 0.2577
O ×8 at 0.7060 0.0360 0.4956
O ×8 at 0.1995 0.7249 0.7963
O ×8 at 0.1239 0.8856 0.2459
O ×8 at 0.3015 0.9507 0.0102
F ×2 at 0.5000 0.0000 0.7500
Volume 427.3 Å³ per formula unit, formation energy -3.285 eV/atom

* * *

## KMg6LaO8 polymorphs (±7 meV/atom)

A) Pmm2, 187.3 Å³ per formula unit, relative energy 0 meV/atom; a = 4.352 Å, b = 4.361 Å, c = 9.871 Å
   K: 6 O at 2.31–2.92 Å
   La: 6 O at 2.31–2.80 Å
   Mg: 5 to 6 O at 1.97–2.19 Å
   O: 1 to 6 Mg at 1.97–2.19 Å, 0 to 2 K at 2.31–2.92 Å, 0 to 2 La at 2.31–2.80 Å

B) P4/mmm, 192.4 Å³ per formula unit, relative energy 207 meV/atom; a = 4.571 Å, c = 9.210 Å
   K: 6 O at 2.29–2.33 Å
   La: 6 O at 2.28 Å
   Mg: 6 O at 2.04–2.56 Å
   O: 0 to 2 La at 2.28 Å, 4 to 6 Mg at 2.04–2.56 Å, 0 to 2 K at 2.29–2.33 Å

* * *

## K2LaX5 (Pnma), X = Cl, Br and I (±0.7 kcal/mol per atom)

| compound | a (Å) | b (Å) | c (Å) | X–La distance (Å) | energy of formation (kcal/mol) |
| --- | --- | --- | --- | --- | --- |
| K2LaCl5 | 12.595 | 8.772 | 7.929 | 2.80 | -471 |
| K2LaBr5 | 13.220 | 9.175 | 8.363 | 2.96 | -401 |
| K2LaI5 | 14.221 | 9.783 | 9.036 | 3.20 | -321 |

* * *

## KLa3 polymorphs (±3 kJ/mol)

A) Pm-3m, 163.9 Å³ per formula unit, relative energy 2.4 kJ/mol; a = 5.473 Å
   K (0.000, 0.000, 0.000): 12 La at 3.87 Å
   La (0.000, 0.500, 0.500): 8 La at 3.87 Å, 4 K at 3.87 Å
B) I4/mmm, 163.8 Å³ per formula unit, relative energy 0.0 kJ/mol; a = 5.444 Å, c = 11.054 Å
   K (0.500, 0.500, 0.500): 12 La at 3.85–3.88 Å
   La (0.500, 0.000, 0.750): 8 La at 3.85–3.88 Å, 4 K at 3.88 Å
   La (0.500, 0.500, 0.000): 4 K at 3.85 Å, 8 La at 3.88 Å